## Reactions of solids, 0 K (calculated)

2 LiBr + SrI2 = 2 LiI + SrBr2
Formation energies (eV): LiBr -3.573; SrI2 -5.885; LiI -2.820; SrBr2 -7.359.
ΔE = 2×(-2.820) + 1×(-7.359) − 2×(-3.573) − 1×(-5.885) ≈ 0.03 ± 0.05 eV

Rb2S + MgO = Rb2O + MgS
Formation energies (eV): Rb2S -3.636; MgO -6.257; Rb2O -3.358; MgS -3.491.
ΔE = 1×(-3.358) + 1×(-3.491) − 1×(-3.636) − 1×(-6.257) ≈ 3.04 ± 0.11 eV

BeSe + MgO = BeO + MgSe
Formation energies (eV): BeSe -2.106; MgO -6.257; BeO -6.330; MgSe -3.044.
ΔE = 1×(-6.330) + 1×(-3.044) − 1×(-2.106) − 1×(-6.257) ≈ -1.01 ± 0.12 eV

Rb2Te + CaBr2 = 2 RbBr + CaTe
Formation energies (eV): Rb2Te -3.519; CaBr2 -6.963; RbBr -4.027; CaTe -3.788.
ΔE = 2×(-4.027) + 1×(-3.788) − 1×(-3.519) − 1×(-6.963) ≈ -1.36 ± 0.18 eV

Na3N + GaBr3 = 3 NaBr + GaN
Formation energies (eV): Na3N 0.82; GaBr3 -3.87; NaBr -3.68; GaN -1.37.
ΔE = 3×(-3.68) + 1×(-1.37) − 1×(0.82) − 1×(-3.87) = -9.36 ± 0.3 eV

3 Rb2O + Y2Te3 = 3 Rb2Te + Y2O3
Formation energies (eV): Rb2O -3.36; Y2Te3 -8.41; Rb2Te -3.52; Y2O3 -19.94.
ΔE = 3×(-3.52) + 1×(-19.94) − 3×(-3.36) − 1×(-8.41) = -12.01 ± 0.4 eV

MgS + CdCl2 = MgCl2 + CdS
Formation energies (eV): MgS -3.49; CdCl2 -4.09; MgCl2 -6.67; CdS -1.60.
ΔE = 1×(-6.67) + 1×(-1.60) − 1×(-3.49) − 1×(-4.09) = -0.69 ± 0.11 eV

GaCl3 + NdBr3 = GaBr3 + NdCl3
Formation energies (eV): GaCl3 -5.41; NdBr3 -8.72; GaBr3 -3.87; NdCl3 -10.75.
ΔE = 1×(-3.87) + 1×(-10.75) − 1×(-5.41) − 1×(-8.72) = -0.49 ± 0.06 eV